Polymorphs of KSrCeNbO6 (calculated, machine-learned potential, ±1.5 kcal/mol)

a) P4_2nm, 143.7 Å³ per formula unit, energy above the lowest 0.0 kcal/mol; a = 8.335 Å, c = 8.271 Å
   K: 12 O at 2.72–3.23 Å
   Sr: 8 to 10 O at 2.52–3.36 Å
   Ce: 6 O at 2.14–2.31 Å
   Nb: 6 O at 1.92–2.07 Å
   O: 1 Nb at 1.92–2.07 Å, 1 Ce at 2.14–2.31 Å, 1 to 2 Sr at 2.52–3.36 Å, 2 K at 2.72–3.23 Å
b) F-43m, 146.5 Å³ per formula unit, energy above the lowest 8.3 kcal/mol; a = 8.368 Å
   K: 12 O at 2.96 Å
   Sr: 12 O at 2.96 Å
   Ce: 6 O at 2.21 Å
   Nb: 6 O at 1.98 Å
   O: 1 Nb at 1.98 Å, 1 Ce at 2.21 Å, 2 Sr at 2.96 Å, 2 K at 2.96 Å

---

Polymorphs of KSrEuWO6

A) F-43m, 144.4 Å³ per formula unit, energy above the lowest 7.2 kcal/mol
   K: 12 O at 2.95 Å
   Sr: 12 O at 2.95 Å
   Eu: 6 O at 2.25 Å
   W: 6 O at 1.91 Å
   O: 1 W at 1.91 Å, 1 Eu at 2.25 Å, 2 Sr at 2.95 Å, 2 K at 2.95 Å

B) P4_2nm, 142.0 Å³ per formula unit, energy above the lowest 0.0 kcal/mol
   K: 12 O at 2.73–3.18 Å
   Sr: 8 to 12 O at 2.50–3.39 Å
   Eu: 6 O at 2.23–2.33 Å
   W: 6 O at 1.89–1.95 Å
   O: 1 W at 1.89–1.95 Å, 1 Eu at 2.23–2.33 Å, 1 to 2 Sr at 2.50–3.39 Å, 2 K at 2.73–3.18 Å

---

Polymorphs of KSrMg14 (±7 meV/atom)

A) Amm2, 417.3 Å³ per formula unit, energy above the lowest 7 meV/atom; a = 10.746 Å, b = 6.564 Å, c = 11.832 Å
   K: 2 Sr at 3.28 Å, 10 Mg at 3.37–3.52 Å
   Sr: 2 K at 3.28 Å, 10 Mg at 3.36–3.50 Å
   Mg: 8 to 12 Mg at 3.11–3.52 Å, 0 to 2 Sr at 3.36–3.50 Å, 0 to 2 K at 3.37–3.52 Å

B) P-6m2, 421.1 Å³ per formula unit, energy above the lowest 0 meV/atom; a = 6.784 Å, c = 10.563 Å
   K: 12 Mg at 3.37–3.39 Å
   Sr: 12 Mg at 3.36–3.39 Å
   Mg: 8 to 12 Mg at 3.17–3.51 Å, 0 to 2 K at 3.37–3.39 Å, 0 to 2 Sr at 3.36–3.39 Å